## Mixtures of solids and their lowest-energy products at 0 K (calculated, machine-learned potential)

2 PaCl5 + Mo = MoCl2 + 2 PaCl4   -18 ± 6 kcal/mol
Tb2O3 + Y2O3: no products of lower energy found
ZnBr2 + FeBr2: no products of lower energy found
Sm2Se3 + MnSe: no products of lower energy found


Sc2Se3 + 2 Pm = Sc + 2 PmSe + ScSe
Formation energies (kJ/mol): Sc2Se3 -950; Pm 0; Sc 0; PmSe -421; ScSe -346.
ΔE = 1×(0) + 2×(-421) + 1×(-346) − 1×(-950) − 2×(0) = -238 ± 30 kJ/mol

RbCl + Nd: no products of lower energy found


3 CsBr + Hg2Br2 = Hg + Cs3HgBr5   -1 ± 19 kJ/mol
MgS + Tb2S3: no products of lower energy found
EuTe + TiTe2: no products of lower energy found
Rh2S3 + Tl2S: no products of lower energy found
H2O + Bi2O3: no products of lower energy found
SnI4 + IrI3: no products of lower energy found
7 CdS + 3 Na2S = Na6Cd7S10   -18 ± 50 kJ/mol
B2S3 + 2 Tb = 2 B + Tb2S3   -879 ± 20 kJ/mol


MgSe + Ca ⟶ Mg + CaSe
Formation energies (eV): MgSe -3.044; Ca 0.000; Mg 0.000; CaSe -4.628.
ΔE = 1×(0.000) + 1×(-4.628) − 1×(-3.044) − 1×(0.000) ≈ -1.58 ± 0.12 eV

Nd2Se3 + K2Se: no products of lower energy found

SnCl4 + 4 Rb ⟶ Sn + 4 RbCl
Formation energies (eV): SnCl4 -5.674; Rb 0.000; Sn 0.000; RbCl -4.519.
ΔE = 1×(0.000) + 4×(-4.519) − 1×(-5.674) − 4×(0.000) ≈ -12.40 ± 0.18 eV

Tm2Te3 + Dy2Te3: no products of lower energy found

3 AgCl + Ce ⟶ 3 Ag + CeCl3
Formation energies (eV): AgCl -1.32; Ce 0.00; Ag 0.00; CeCl3 -10.97.
ΔE = 3×(0.00) + 1×(-10.97) − 3×(-1.32) − 1×(0.00) = -7.01 ± 0.14 eV

PdTe2 + 4 Na ⟶ Pd + 2 Na2Te
Formation energies (eV): PdTe2 -1.10; Na 0.00; Pd 0.00; Na2Te -3.33.
ΔE = 1×(0.00) + 2×(-3.33) − 1×(-1.10) − 4×(0.00) = -5.56 ± 0.3 eV

CaI2 + PtI4: no products of lower energy found

Fe2O3 + 2 Ga ⟶ 2 Fe + Ga2O3
Formation energies (eV): Fe2O3 -8.61; Ga 0.00; Fe 0.00; Ga2O3 -11.39.
ΔE = 2×(0.00) + 1×(-11.39) − 1×(-8.61) − 2×(0.00) = -2.78 ± 0.14 eV

TbF3 + 3 Li ⟶ Tb + 3 LiF
Formation energies (eV): TbF3 -17.602; Li 0.000; Tb 0.000; LiF -6.424.
ΔE = 1×(0.000) + 3×(-6.424) − 1×(-17.602) − 3×(0.000) ≈ -1.67 ± 0.14 eV

2 KCl + 2 PtCl2 ⟶ Pt + K2PtCl6
Formation energies (eV): KCl -4.53; PtCl2 -1.37; Pt 0.00; K2PtCl6 -12.82.
ΔE = 1×(0.00) + 1×(-12.82) − 2×(-4.53) − 2×(-1.37) = -1.02 ± 0.2 eV